Crystal structures (computed, from a machine-learned potential, ±5 kJ/mol per atom)

MgCu2Mn4O8
Space group Imm2 (No. 44), 30 atoms in the conventional cell
Cell: a = 5.937 Å, b = 6.013 Å, c = 9.854 Å
Mg ×2 at 0.5000 0.0000 0.1928; neighbours 4 O at 1.86–2.10 Å
Mn ×4 at 0.5000 0.2559 0.9690; neighbours 6 O at 1.91–2.70 Å
Mn ×4 at 0.7528 0.5000 0.2390; neighbours 5 O at 1.93–2.43 Å
Cu ×2 at 0.0000 0.0000 0.0310; neighbours 2 O at 1.81 Å
Cu ×2 at 0.0000 0.5000 0.9768; neighbours 2 O at 1.78 Å
O ×4 at 0.7014 0.5000 0.9945; neighbours 1 Cu at 1.78 Å, 3 Mn at 1.91–2.43 Å
O ×4 at 0.5000 0.2051 0.7596; neighbours 3 Mn at 1.93–2.09 Å
O ×4 at 0.6956 0.0000 0.0149; neighbours 1 Cu at 1.81 Å, 2 Mn at 1.98 Å, 1 Mg at 2.10 Å
O ×4 at 0.5000 0.7012 0.2417; neighbours 1 Mg at 1.86 Å, 3 Mn at 1.93–2.70 Å
Volume 175.9 Å³ per formula unit, formation energy -2495 kJ/mol

---

Ta2CrRe
Space group Fm-3m (No. 225), 16 atoms in the conventional cell
Cell: a = 6.281 Å
Ta ×8 at 0.2500 0.2500 0.2500; neighbours 4 Re at 2.72 Å, 4 Cr at 2.72 Å, 6 Ta at 3.14 Å
Cr ×4 at 0.0000 0.5000 0.5000; neighbours 8 Ta at 2.72 Å, 6 Re at 3.14 Å
Re ×4 at 0.0000 0.0000 0.5000; neighbours 8 Ta at 2.72 Å, 6 Cr at 3.14 Å
Volume 62.0 Å³ per formula unit, formation energy -102 kJ/mol

---

Ba4Pb3O10
Space group I4/mmm (No. 139), 34 atoms in the conventional cell
Cell: a = 4.265 Å, c = 30.129 Å
Ba ×4 at 0.0000 0.0000 0.7027; neighbours 9 O at 2.57–3.03 Å
Ba ×4 at 0.0000 0.0000 0.5692; neighbours 12 O at 2.98–3.02 Å
Pb ×2 at 0.5000 0.5000 0.5000; neighbours 6 O at 2.12 Å
Pb ×4 at 0.0000 0.0000 0.8587; neighbours 6 O at 2.13 Å
O ×8 at 0.5000 0.0000 0.6397; neighbours 2 Pb at 2.13 Å, 4 Ba at 2.85–3.01 Å
O ×4 at 0.0000 0.0000 0.9295; neighbours 2 Pb at 2.12 Å, 4 Ba at 3.02 Å
O ×4 at 0.0000 0.0000 0.7881; neighbours 1 Pb at 2.13 Å, 5 Ba at 2.57–3.03 Å
O ×4 at 0.0000 0.5000 0.5000; neighbours 2 Pb at 2.13 Å, 4 Ba at 2.98 Å
Volume 274.1 Å³ per formula unit, formation energy -3430 kJ/mol

---

Sn5Mo36S48
Space group P-1 (No. 2), 89 atoms in the conventional cell
Cell: a = 11.165 Å, b = 11.341 Å, c = 14.409 Å, α = 74.70 °, β = 75.05 °, γ = 70.17 °
Sn ×2 at 0.6742 0.6588 0.3486; neighbours 8 S at 2.73–3.30 Å
Sn ×1 at 0.5000 0.5000 0.0000; neighbours 8 S at 2.70–3.06 Å
Sn ×2 at 0.1503 0.1652 0.3497; neighbours 8 S at 2.72–3.31 Å
Mo ×2 at 0.9854 0.5685 0.1097; neighbours 5 S at 2.43–2.53 Å, 4 Mo at 2.61–2.79 Å
Mo ×2 at 0.6506 0.2335 0.4453; neighbours 5 S at 2.38–2.55 Å, 4 Mo at 2.66–2.72 Å
Mo ×2 at 0.3153 0.9042 0.7847; neighbours 5 S at 2.38–2.47 Å, 4 Mo at 2.69–2.79 Å
Mo ×2 at 0.8037 0.2411 0.2684; neighbours 5 S at 2.39–2.54 Å, 4 Mo at 2.65–2.78 Å
Mo ×2 at 0.4687 0.9091 0.6030; neighbours 5 S at 2.39–2.54 Å, 4 Mo at 2.65–2.74 Å
Mo ×2 at 0.1342 0.5792 0.9370; neighbours 5 S at 2.40–2.52 Å, 4 Mo at 2.61–2.81 Å
Mo ×2 at 0.1228 0.3376 0.0486; neighbours 5 S at 2.39–2.49 Å, 4 Mo at 2.66–2.81 Å
Mo ×2 at 0.7865 0.0127 0.3795; neighbours 5 S at 2.39–2.54 Å, 4 Mo at 2.65–2.72 Å
Mo ×2 at 0.4511 0.6779 0.7165; neighbours 5 S at 2.39–2.53 Å, 4 Mo at 2.65–2.79 Å
Mo ×2 at 0.0466 0.8237 0.2824; neighbours 5 S at 2.39–2.52 Å, 4 Mo at 2.66–2.75 Å
Mo ×2 at 0.7125 0.4865 0.6213; neighbours 5 S at 2.39–2.55 Å, 4 Mo at 2.64–2.74 Å
Mo ×2 at 0.3780 0.1596 0.9522; neighbours 5 S at 2.38–2.49 Å, 4 Mo at 2.69–2.82 Å
Mo ×2 at 0.4833 0.0708 0.1146; neighbours 5 S at 2.38–2.46 Å, 4 Mo at 2.69–2.83 Å
Mo ×2 at 0.1526 0.7336 0.4421; neighbours 5 S at 2.39–2.56 Å, 4 Mo at 2.66–2.72 Å
Mo ×2 at 0.8154 0.4018 0.7810; neighbours 5 S at 2.39–2.53 Å, 4 Mo at 2.64–2.78 Å
Mo ×2 at 0.3607 0.9201 0.0654; neighbours 5 S at 2.38–2.47 Å, 4 Mo at 2.71–2.83 Å
Mo ×2 at 0.0317 0.5917 0.3952; neighbours 5 S at 2.38–2.55 Å, 4 Mo at 2.65–2.74 Å
Mo ×2 at 0.6911 0.2559 0.7340; neighbours 5 S at 2.38–2.47 Å, 4 Mo at 2.68–2.78 Å
S ×2 at 0.9780 0.3549 0.2058; neighbours 4 Mo at 2.43–2.54 Å, 1 Sn at 3.09 Å
S ×2 at 0.6439 0.0216 0.5402; neighbours 4 Mo at 2.45–2.54 Å, 1 Sn at 3.01 Å
S ×2 at 0.3082 0.6907 0.8756; neighbours 4 Mo at 2.44–2.52 Å, 1 Sn at 3.04 Å
S ×2 at 0.2266 0.4762 0.0848; neighbours 4 Mo at 2.44–2.53 Å, 1 Sn at 3.06 Å
S ×2 at 0.8929 0.1470 0.4184; neighbours 4 Mo at 2.44–2.56 Å, 1 Sn at 2.85 Å
S ×2 at 0.5536 0.8145 0.7526; neighbours 4 Mo at 2.42–2.47 Å, 1 Sn at 3.31 Å
S ×2 at 0.6665 0.9069 0.3312; neighbours 3 Mo at 2.38–2.39 Å, 1 Sn at 2.73 Å
S ×2 at 0.3319 0.5740 0.6664; neighbours 3 Mo at 2.38 Å, 1 Sn at 2.73 Å
S ×2 at 0.0019 0.2321 0.0015; neighbours 3 Mo at 2.39–2.43 Å
S ×2 at 0.9145 0.0414 0.2112; neighbours 4 Mo at 2.41–2.51 Å
S ×2 at 0.5816 0.7076 0.5445; neighbours 4 Mo at 2.42–2.55 Å, 1 Sn at 2.88 Å
S ×2 at 0.2479 0.3759 0.8814; neighbours 4 Mo at 2.44–2.49 Å, 1 Sn at 3.30 Å
S ×2 at 0.2520 0.1220 0.1209; neighbours 4 Mo at 2.43–2.49 Å, 1 Sn at 3.31 Å
S ×2 at 0.9186 0.7925 0.4538; neighbours 4 Mo at 2.44–2.54 Å, 1 Sn at 2.86 Å
S ×2 at 0.5814 0.4583 0.7913; neighbours 4 Mo at 2.44–2.53 Å, 1 Sn at 3.02 Å
S ×2 at 0.5002 0.2615 0.0009; neighbours 3 Mo at 2.38 Å, 1 Sn at 2.70 Å
S ×2 at 0.1694 0.9270 0.3302; neighbours 3 Mo at 2.38 Å, 1 Sn at 2.72 Å
S ×2 at 0.8328 0.5938 0.6674; neighbours 3 Mo at 2.38 Å, 1 Sn at 2.75 Å
S ×2 at 0.9413 0.6869 0.2470; neighbours 4 Mo at 2.43–2.53 Å, 1 Sn at 3.05 Å
S ×2 at 0.6054 0.3532 0.5837; neighbours 4 Mo at 2.43–2.55 Å, 1 Sn at 3.06 Å
S ×2 at 0.2800 0.0209 0.9151; neighbours 4 Mo at 2.41–2.46 Å
S ×2 at 0.1938 0.8084 0.1282; neighbours 4 Mo at 2.41–2.46 Å
S ×2 at 0.8559 0.4781 0.4611; neighbours 4 Mo at 2.45–2.55 Å, 1 Sn at 2.84 Å
S ×2 at 0.5237 0.1426 0.7963; neighbours 4 Mo at 2.42–2.47 Å, 1 Sn at 3.29 Å
Volume 1626.7 Å³ per formula unit, formation energy -6225 kJ/mol